## Crystal structures (calculated, from a machine-learned potential, ±0.7 kcal/mol per atom)

Li4Ni3MnO8
Space group C2/m (No. 12), 32 atoms in the conventional cell
Cell: a = 9.883 Å, b = 5.769 Å, c = 5.800 Å, β = 125.88 °
Li ×4 at 0.7500 0.2500 0.5000; neighbours 6 O at 2.00–2.22 Å
Li ×2 at 0.5000 0.5000 0.5000; neighbours 6 O at 2.11–2.18 Å
Li ×2 at 0.5000 0.0000 0.5000; neighbours 6 O at 2.02–2.06 Å
Mn ×2 at 0.0000 0.5000 0.0000; neighbours 6 O at 1.90–1.92 Å
Ni ×4 at 0.7500 0.7500 0.0000; neighbours 6 O at 1.89–2.10 Å
Ni ×2 at 0.5000 0.5000 0.0000; neighbours 6 O at 2.01–2.04 Å
O ×8 at 0.4878 0.7646 0.2211; neighbours 2 Ni at 1.91–2.04 Å, 1 Mn at 1.92 Å, 3 Li at 2.06–2.18 Å
O ×4 at 0.7508 0.0000 0.7913; neighbours 3 Ni at 1.89–2.01 Å, 3 Li at 2.02–2.22 Å
O ×4 at 0.2366 0.5000 0.2489; neighbours 1 Mn at 1.90 Å, 3 Li at 2.00–2.11 Å, 2 Ni at 2.10 Å
Volume 134.0 Å³ per formula unit, formation energy -649 kcal/mol

Li4Ni5MnO12
Space group C2/m (No. 12), 44 atoms in the conventional cell
Cell: a = 5.004 Å, b = 8.269 Å, c = 9.755 Å, β = 98.17 °
Li ×8 at 0.3935 0.1779 0.2437; neighbours 6 O at 2.05–2.32 Å
Mn ×2 at 0.5000 0.5000 0.5000; neighbours 6 O at 1.90–1.95 Å
Ni ×4 at 0.5000 0.3349 0.0000; neighbours 6 O at 1.86–2.09 Å
Ni ×4 at 0.5000 0.8332 0.5000; neighbours 6 O at 1.88–2.06 Å
Ni ×2 at 0.5000 0.0000 0.0000; neighbours 6 O at 1.87 Å
O ×8 at 0.3842 0.3319 0.6098; neighbours 2 Ni at 1.88–2.06 Å, 1 Mn at 1.90 Å, 2 Li at 2.11–2.13 Å
O ×8 at 0.3317 0.1686 0.8926; neighbours 3 Ni at 1.86–2.09 Å, 2 Li at 2.05 Å
O ×4 at 0.2070 0.0000 0.1013; neighbours 3 Ni at 1.88–1.90 Å, 2 Li at 2.14 Å
O ×4 at 0.3648 0.0000 0.6021; neighbours 2 Ni at 1.88 Å, 1 Mn at 1.95 Å, 2 Li at 2.32 Å
Volume 199.8 Å³ per formula unit, formation energy -753 kcal/mol

Li5Ni4MnO10
Space group P1 (No. 1), 20 atoms in the conventional cell
Cell: a = 2.888 Å, b = 6.332 Å, c = 9.577 Å, α = 79.38 °, β = 88.98 °, γ = 77.09 °
Li ×1 at 0.2921 0.4031 0.4044; neighbours 6 O at 2.02–2.28 Å
Li ×1 at 0.4692 0.0101 0.9879; neighbours 6 O at 1.97–2.47 Å
Li ×1 at 0.6918 0.5868 0.6092; neighbours 6 O at 2.00–2.24 Å
Li ×1 at 0.9276 0.2050 0.1876; neighbours 6 O at 2.01–2.29 Å
Li ×1 at 0.0961 0.7964 0.8100; neighbours 6 O at 1.99–2.33 Å
Mn ×1 at 0.9830 0.9979 0.4997; neighbours 6 O at 1.85–1.95 Å
Ni ×1 at 0.6271 0.7946 0.2996; neighbours 6 O at 1.87–2.10 Å
Ni ×1 at 0.3805 0.2020 0.7025; neighbours 6 O at 2.01–2.09 Å
Ni ×1 at 0.2296 0.6027 0.1001; neighbours 6 O at 1.88–2.10 Å
Ni ×1 at 0.7853 0.4042 0.9001; neighbours 6 O at 1.88–2.13 Å
O ×1 at 0.4555 0.0751 0.3628; neighbours 1 Ni at 1.94 Å, 2 Mn at 1.94 Å, 3 Li at 2.13–2.29 Å
O ×1 at 0.6458 0.6843 0.9578; neighbours 3 Ni at 1.88–2.10 Å, 3 Li at 2.04–2.08 Å
O ×1 at 0.3735 0.3220 0.0468; neighbours 3 Ni at 1.89–2.13 Å, 3 Li at 2.01–2.11 Å
O ×1 at 0.1999 0.4977 0.7610; neighbours 3 Ni at 1.88–2.08 Å, 3 Li at 1.99–2.11 Å
O ×1 at 0.5175 0.9078 0.6286; neighbours 2 Mn at 1.91 Å, 3 Li at 2.02–2.33 Å, 1 Ni at 2.07 Å
O ×1 at 0.1088 0.7161 0.4434; neighbours 2 Ni at 1.89–2.10 Å, 1 Mn at 1.91 Å, 3 Li at 2.04–2.24 Å
O ×1 at 0.1411 0.8787 0.1609; neighbours 3 Ni at 1.87–2.07 Å, 3 Li at 2.03–2.47 Å
O ×1 at 0.8465 0.2762 0.5445; neighbours 1 Mn at 1.85 Å, 3 Li at 2.03–2.12 Å, 2 Ni at 2.07–2.09 Å
O ×1 at 0.8137 0.5186 0.2423; neighbours 3 Ni at 1.88–2.10 Å, 3 Li at 2.02–2.28 Å
O ×1 at 0.9155 0.1206 0.8507; neighbours 3 Ni at 1.90–2.03 Å, 3 Li at 1.97–2.11 Å
Volume 167.7 Å³ per formula unit, formation energy -785 kcal/mol

Li3Ni5Mn2O12
Space group C2 (No. 5), 44 atoms in the conventional cell
Cell: a = 4.851 Å, b = 8.663 Å, c = 9.634 Å, β = 100.85 °
Li ×4 at 0.7481 0.9269 0.7555; neighbours 6 O at 2.00–2.23 Å
Li ×2 at 0.5000 0.5842 0.0000; neighbours 6 O at 1.94–2.11 Å
Mn ×2 at 0.5000 0.7471 0.5000; neighbours 6 O at 1.86–1.94 Å
Mn ×2 at 0.0000 0.7479 0.0000; neighbours 6 O at 1.87–1.93 Å
Ni ×2 at 0.5000 0.9241 0.0000; neighbours 6 O at 1.86–1.93 Å
Ni ×4 at 0.7478 0.7476 0.2466; neighbours 6 O at 2.01–2.10 Å
Ni ×2 at 0.0000 0.9177 0.5000; neighbours 6 O at 2.01–2.05 Å
Ni ×2 at 0.0000 0.5818 0.5000; neighbours 6 O at 1.85–2.04 Å
O ×4 at 0.8617 0.9016 0.1118; neighbours 2 Ni at 1.89–2.01 Å, 1 Mn at 1.91 Å, 2 Li at 2.09 Å
O ×4 at 0.6080 0.9005 0.3859; neighbours 1 Mn at 1.86 Å, 1 Li at 2.00 Å, 3 Ni at 2.01–2.09 Å
O ×4 at 0.6282 0.7733 0.8898; neighbours 2 Ni at 1.86–2.05 Å, 1 Mn at 1.93 Å, 2 Li at 2.02–2.11 Å
O ×4 at 0.1309 0.7460 0.3872; neighbours 1 Mn at 1.91 Å, 3 Ni at 1.97–2.08 Å, 1 Li at 2.23 Å
O ×4 at 0.3534 0.5910 0.6118; neighbours 3 Ni at 1.85–2.05 Å, 1 Mn at 1.94 Å, 1 Li at 2.11 Å
O ×4 at 0.1188 0.5900 0.8921; neighbours 1 Mn at 1.87 Å, 2 Ni at 1.93–2.10 Å, 2 Li at 1.94–2.11 Å
Volume 198.8 Å³ per formula unit, formation energy -796 kcal/mol

Li5NiMn2O8
Space group C2/m (No. 12), 32 atoms in the conventional cell
Cell: a = 9.906 Å, b = 5.609 Å, c = 5.686 Å, β = 124.51 °
Li ×2 at 0.5000 0.0000 0.5000; neighbours 6 O at 1.99–2.11 Å
Li ×2 at 0.0000 0.0000 0.5000; neighbours 6 O at 2.01–2.05 Å
Li ×2 at 0.0000 0.5000 0.0000; neighbours 6 O at 2.00–2.04 Å
Li ×4 at 0.7500 0.7500 0.5000; neighbours 6 O at 2.08–2.19 Å
Mn ×4 at 0.7500 0.7500 0.0000; neighbours 6 O at 1.90–1.92 Å, 2 Mn at 2.80 Å
Ni ×2 at 0.0000 0.0000 0.0000; neighbours 6 O at 1.89–2.10 Å
O ×4 at 0.7571 0.5000 0.2363; neighbours 2 Mn at 1.92 Å, 3 Li at 1.99–2.08 Å, 1 Ni at 2.10 Å
O ×4 at 0.7500 0.0000 0.2273; neighbours 2 Mn at 1.91 Å, 4 Li at 2.04–2.09 Å
O ×8 at 0.9820 0.2370 0.2175; neighbours 1 Ni at 1.89 Å, 1 Mn at 1.90 Å, 4 Li at 2.00–2.19 Å
Volume 130.2 Å³ per formula unit, formation energy -744 kcal/mol

Li3NiMn4O8
Space group C2/m (No. 12), 32 atoms in the conventional cell
Cell: a = 10.106 Å, b = 6.001 Å, c = 6.012 Å, β = 126.43 °
Li ×4 at 0.2500 0.7500 0.5000; neighbours 6 O at 2.05–2.31 Å
Li ×2 at 0.0000 0.0000 0.5000; neighbours 6 O at 2.04–2.16 Å
Mn ×2 at 0.0000 0.5000 0.5000; neighbours 6 O at 1.91–2.10 Å
Mn ×2 at 0.0000 0.0000 0.0000; neighbours 6 O at 2.15 Å
Mn ×4 at 0.2500 0.7500 0.0000; neighbours 6 O at 1.93–2.21 Å
Ni ×2 at 0.0000 0.5000 0.0000; neighbours 6 O at 2.06–2.09 Å
O ×4 at 0.2511 0.5000 0.2089; neighbours 2 Mn at 1.95 Å, 3 Li at 2.04–2.31 Å, 1 Ni at 2.06 Å
O ×8 at 0.9878 0.7426 0.2364; neighbours 3 Mn at 1.93–2.15 Å, 1 Ni at 2.09 Å, 2 Li at 2.13–2.16 Å
O ×4 at 0.2651 0.0000 0.2847; neighbours 4 Mn at 1.91–2.21 Å, 2 Li at 2.05 Å
Volume 146.7 Å³ per formula unit, formation energy -753 kcal/mol

Li2NiMn3O8
Space group P6_3mc (No. 186), 28 atoms in the conventional cell
Cell: a = 5.666 Å, c = 9.449 Å
Li ×2 at 0.6667 0.3333 0.3910; neighbours 4 O at 1.89–2.04 Å
Li ×2 at 0.0000 0.0000 0.4981; neighbours 4 O at 1.75–1.86 Å
Mn ×6 at 0.8313 0.6626 0.7149; neighbours 6 O at 1.90 Å, 2 Mn at 2.80 Å
Ni ×2 at 0.6667 0.3333 0.9891; neighbours 6 O at 2.04–2.10 Å
O ×6 at 0.8414 0.6827 0.1064; neighbours 1 Li at 1.86 Å, 2 Mn at 1.91 Å, 1 Ni at 2.04 Å
O ×6 at 0.5167 0.4833 0.8305; neighbours 1 Li at 1.89 Å, 2 Mn at 1.90 Å, 1 Ni at 2.10 Å
O ×2 at 0.6667 0.3333 0.6074; neighbours 3 Mn at 1.91 Å, 1 Li at 2.04 Å
O ×2 at 0.0000 0.0000 0.8131; neighbours 1 Li at 1.75 Å, 3 Mn at 1.90 Å
Volume 131.3 Å³ per formula unit, formation energy -623 kcal/mol
Same arrangement of atoms: Li2Ti3VO8, Li2Ti3SnO8, Li2Mn3CrO8, Li2CoMn3O8

Li3Ni2Mn2O8
Space group P-1 (No. 2), 15 atoms in the conventional cell
Cell: a = 5.629 Å, b = 5.750 Å, c = 5.751 Å, α = 60.72 °, β = 60.70 °, γ = 89.96 °
Li ×1 at 0.5000 0.0000 0.5000; neighbours 6 O at 2.01–2.10 Å
Li ×1 at 0.5000 0.5000 0.5000; neighbours 6 O at 2.03–2.15 Å
Li ×1 at 0.5000 0.5000 0.0000; neighbours 6 O at 2.12–2.24 Å
Mn ×1 at 0.5000 0.0000 0.0000; neighbours 6 O at 1.89 Å, 2 Mn at 2.81 Å
Mn ×1 at 0.0000 0.0000 0.0000; neighbours 6 O at 1.91 Å, 2 Mn at 2.81 Å
Ni ×1 at 0.0000 0.0000 0.5000; neighbours 6 O at 1.89–2.13 Å
Ni ×1 at 0.0000 0.5000 0.5000; neighbours 6 O at 2.03–2.07 Å
O ×2 at 0.7414 0.7712 0.0125; neighbours 2 Mn at 1.89–1.91 Å, 2 Li at 2.03–2.12 Å, 1 Ni at 2.13 Å
O ×2 at 0.2172 0.2158 0.5386; neighbours 2 Ni at 1.90–2.03 Å, 1 Mn at 1.92 Å, 3 Li at 2.01–2.24 Å
O ×2 at 0.2569 0.7897 0.4537; neighbours 2 Ni at 1.89–2.03 Å, 1 Mn at 1.89 Å, 2 Li at 2.02–2.15 Å
O ×2 at 0.2504 0.7753 0.0044; neighbours 2 Mn at 1.89–1.91 Å, 1 Ni at 2.07 Å, 2 Li at 2.10–2.12 Å
Volume 134.5 Å³ per formula unit, formation energy -633 kcal/mol

---

Li2NiMnO4
Space group Imma (No. 74), 32 atoms in the conventional cell
Cell: a = 5.692 Å, b = 5.830 Å, c = 8.165 Å
Li ×4; neighbours 6 O at 2.04–2.06 Å
Li ×4; neighbours 6 O at 2.15–2.19 Å
Mn ×4; neighbours 6 O at 1.89–1.93 Å
Ni ×4; neighbours 6 O at 2.03–2.06 Å
O ×8; neighbours 1 Mn at 1.89 Å, 2 Ni at 2.03 Å, 3 Li at 2.06–2.19 Å
O ×8; neighbours 2 Mn at 1.93 Å, 3 Li at 2.04–2.15 Å, 1 Ni at 2.06 Å
Volume 67.7 Å³ per formula unit, formation energy -358 kcal/mol

Li2Ni3MnO8
Space group P-1 (No. 2), 14 atoms in the conventional cell
Cell: a = 5.590 Å, b = 5.645 Å, c = 5.746 Å, α = 91.53 °, β = 117.96 °, γ = 118.82 °
Li ×1; neighbours 6 O at 2.02–2.21 Å
Li ×1; neighbours 6 O at 2.05–2.18 Å
Mn ×1; neighbours 6 O at 1.88–1.91 Å
Ni ×1; neighbours 6 O at 1.86–2.06 Å
Ni ×1; neighbours 6 O at 1.87 Å
Ni ×1; neighbours 6 O at 1.89–2.09 Å
O ×2; neighbours 3 Ni at 1.87–1.93 Å, 2 Li at 2.11–2.18 Å
O ×2; neighbours 2 Ni at 1.88–1.90 Å, 1 Mn at 1.91 Å, 1 Li at 2.21 Å
O ×2; neighbours 2 Ni at 1.86–2.09 Å, 1 Mn at 1.88 Å, 2 Li at 2.02–2.12 Å
O ×2; neighbours 2 Ni at 1.87–2.06 Å, 1 Mn at 1.88 Å, 1 Li at 2.05 Å
Volume 132.6 Å³ per formula unit, formation energy -471 kcal/mol

Li5Ni3Mn2O10
Space group P-1 (No. 2), 20 atoms in the conventional cell
Cell: a = 4.994 Å, b = 4.994 Å, c = 7.505 Å, α = 101.24 °, β = 108.94 °, γ = 100.68 °
Li ×2; neighbours 6 O at 2.03–2.16 Å
Li ×2; neighbours 6 O at 1.99–2.26 Å
Li ×1; neighbours 6 O at 2.01–2.20 Å
Mn ×2; neighbours 6 O at 1.84–1.97 Å, 1 Mn at 2.80 Å
Ni ×1; neighbours 6 O at 1.89–2.16 Å
Ni ×2; neighbours 6 O at 2.01–2.10 Å
O ×2; neighbours 1 Mn at 1.93 Å, 3 Ni at 2.02–2.16 Å, 2 Li at 2.03–2.09 Å
O ×2; neighbours 3 Ni at 1.91–2.10 Å, 1 Mn at 1.94 Å, 2 Li at 2.10–2.26 Å
O ×2; neighbours 2 Mn at 1.87–1.91 Å, 4 Li at 2.01–2.16 Å
O ×2; neighbours 2 Ni at 1.89–2.02 Å, 1 Mn at 1.97 Å, 3 Li at 2.06–2.20 Å
O ×2; neighbours 1 Mn at 1.84 Å, 4 Li at 1.99–2.10 Å, 1 Ni at 2.01 Å
Volume 167.3 Å³ per formula unit, formation energy -862 kcal/mol